# Crystal structures (calculated, ±0.04 eV/atom)

K2Cr2O7
Space group P-1 (No. 2), 22 atoms in the conventional cell
Cell: a = 6.303 Å, b = 7.337 Å, c = 8.055 Å, α = 105.98 °, β = 91.37 °, γ = 92.84 °
K ×2; neighbours 9 O at 2.74–3.41 Å
K ×2; neighbours 9 O at 2.71–3.03 Å
Cr ×2; neighbours 4 O at 1.61–1.79 Å
Cr ×2; neighbours 4 O at 1.61–1.78 Å
O ×2; neighbours 1 Cr at 1.63 Å, 3 K at 2.80–2.84 Å
O ×2; neighbours 1 Cr at 1.62 Å, 2 K at 2.71–2.74 Å
O ×2; neighbours 1 Cr at 1.62 Å, 3 K at 2.72–2.82 Å
O ×2; neighbours 2 Cr at 1.78 Å, 2 K at 2.80–3.03 Å
O ×2; neighbours 1 Cr at 1.61 Å, 3 K at 2.71–3.41 Å
O ×2; neighbours 1 Cr at 1.62 Å, 3 K at 2.78–3.02 Å
O ×2; neighbours 1 Cr at 1.61 Å, 2 K at 2.75–3.10 Å
Volume 178.7 Å³ per formula unit, formation energy -1.923 eV/atom

Th2NBr2
Space group P4/mmm (No. 123), 5 atoms in the conventional cell
Cell: a = 3.923 Å, c = 13.372 Å
Th ×2; neighbours 1 N at 2.07 Å, 1 Br at 2.72 Å
Br ×2; neighbours 1 Th at 2.72 Å
N ×1; neighbours 2 Th at 2.07 Å
Volume 205.8 Å³ per formula unit, formation energy -0.433 eV/atom

* * *

# Crystal structure (±0.05 eV/atom)

### CdH24C4N12Br6
Space group P2_1/c (No. 14), 188 atoms in the conventional cell
Cell: a = 8.203 Å, b = 18.650 Å, c = 15.209 Å, β = 109.56 °
Cd ×4 at 0.7018 0.8821 0.2608; neighbours 6 Br at 2.73–2.80 Å
H ×4 at 0.7848 0.1871 0.4530; neighbours 1 N at 1.01 Å
H ×4 at 0.6334 0.2311 0.3594; neighbours 1 N at 1.01 Å
H ×4 at 0.7329 0.2894 0.2512; neighbours 1 N at 1.01 Å
H ×4 at 0.9477 0.2953 0.2708; neighbours 1 N at 1.01 Å
H ×4 at 0.1410 0.2220 0.3820; neighbours 1 N at 1.02 Å
H ×4 at 0.0703 0.1844 0.4684; neighbours 1 N at 1.01 Å
H ×4 at 0.8735 0.0444 0.6943; neighbours 1 N at 1.01 Å
H ×4 at 0.6989 0.0235 0.7265; neighbours 1 N at 1.01 Å
H ×4 at 0.4724 0.9566 0.6214; neighbours 1 N at 1.01 Å
H ×4 at 0.5144 0.9121 0.5301; neighbours 1 N at 1.01 Å
H ×4 at 0.9320 0.9789 0.5782; neighbours 1 N at 1.01 Å
H ×4 at 0.7576 0.9361 0.4955; neighbours 1 N at 1.01 Å
H ×4 at 0.6148 0.0562 0.0114; neighbours 1 N at 1.01 Å
H ×4 at 0.5904 0.0251 0.1146; neighbours 1 N at 1.01 Å
H ×4 at 0.4502 0.1911 0.1734; neighbours 1 N at 1.01 Å
H ×4 at 0.5385 0.1080 0.2157; neighbours 1 N at 1.01 Å
H ×4 at 0.5176 0.1695 0.9578; neighbours 1 N at 1.01 Å
H ×4 at 0.4833 0.2320 0.0354; neighbours 1 N at 1.01 Å
H ×4 at 0.8982 0.8301 0.9892; neighbours 1 N at 1.01 Å
H ×4 at 0.9524 0.7726 0.9125; neighbours 1 N at 1.01 Å
H ×4 at 0.0745 0.8228 0.8075; neighbours 1 N at 1.01 Å
H ×4 at 0.0621 0.9145 0.7882; neighbours 1 N at 1.01 Å
H ×4 at 0.8706 0.9498 0.9599; neighbours 1 N at 1.01 Å
H ×4 at 0.9637 0.9891 0.8842; neighbours 1 N at 1.01 Å
C ×4 at 0.8837 0.2319 0.3614; neighbours 3 N at 1.32–1.35 Å
C ×4 at 0.7123 0.9722 0.6110; neighbours 3 N at 1.33 Å
C ×4 at 0.5345 0.1305 0.0847; neighbours 3 N at 1.33 Å
C ×4 at 0.9672 0.8796 0.8887; neighbours 3 N at 1.33 Å
Br ×4 at 0.6695 0.7421 0.2023; neighbours 1 Cd at 2.74 Å
Br ×4 at 0.7592 0.0236 0.3175; neighbours 1 Cd at 2.77 Å
Br ×4 at 0.8553 0.9098 0.1254; neighbours 1 Cd at 2.80 Å
Br ×4 at 0.5516 0.8441 0.3947; neighbours 1 Cd at 2.80 Å
Br ×4 at 0.3776 0.9165 0.1449; neighbours 1 Cd at 2.73 Å
Br ×4 at 0.0252 0.8525 0.3917; neighbours 1 Cd at 2.79 Å
N ×4 at 0.7568 0.2148 0.3926; neighbours 2 H at 1.01 Å, 1 C at 1.32 Å
N ×4 at 0.8501 0.2655 0.2788; neighbours 2 H at 1.01 Å, 1 C at 1.35 Å
N ×4 at 0.0455 0.2138 0.4095; neighbours 2 H at 1.01 Å, 1 C at 1.33 Å
N ×4 at 0.7778 0.0090 0.6905; neighbours 2 H at 1.01 Å, 1 C at 1.34 Å
N ×4 at 0.5557 0.9434 0.5877; neighbours 2 H at 1.01 Å, 1 C at 1.33 Å
N ×4 at 0.8072 0.9628 0.5565; neighbours 2 H at 1.01 Å, 1 C at 1.33 Å
N ×4 at 0.5827 0.0653 0.0691; neighbours 2 H at 1.01 Å, 1 C at 1.33 Å
N ×4 at 0.5023 0.1441 0.1632; neighbours 2 H at 1.01 Å, 1 C at 1.33 Å
N ×4 at 0.5201 0.1823 0.0228; neighbours 2 H at 1.01 Å, 1 C at 1.33 Å
N ×4 at 0.9337 0.8228 0.9324; neighbours 2 H at 1.01 Å, 1 C at 1.33 Å
N ×4 at 0.0364 0.8715 0.8218; neighbours 2 H at 1.01 Å, 1 C at 1.33 Å
N ×4 at 0.9297 0.9445 0.9119; neighbours 2 H at 1.01 Å, 1 C at 1.33 Å
Volume 548.1 Å³ per formula unit, formation energy -0.398 eV/atom